Lowest-energy products of mixtures of solids, 0 K (calculated)

2 PdTe2 + 4 Cd -> PdCd + 3 CdTe + PdTe   -64 ± 9 kcal/mol
PrI3 + Fe: no products of lower energy found
2 LuCl3 + 3 Pm -> 2 Lu + 3 PmCl2   -48 ± 5 kcal/mol
ScF3 + CdF2: no products of lower energy found

---

PdTe + 2 Rb → Pd + Rb2Te   -63 ± 4 kcal/mol
MgTe + Al: no products of lower energy found
BeCl2 + MnCl2: no products of lower energy found
NbF5 + CoF3: no products of lower energy found
GaCl3 + WCl6: no products of lower energy found
Na2Se + Mo: no products of lower energy found
InF3 + Bi: no products of lower energy found
ScCl3 + Mn: no products of lower energy found